Crystal structures of Na2B4O17 (calculated, from a machine-learned potential, ±7 meV/atom)

1) P1, 346.9 Å³ per formula unit, relative energy 42 meV/atom
   Na: 5 to 7 O at 2.15–3.05 Å
   B: 3 O at 1.28–1.45 Å
   O: 0 to 2 B at 1.28–1.45 Å, 0 to 2 Na at 2.15–3.05 Å, 0 to 2 O at 1.20–1.27 Å

2) P1, 333.3 Å³ per formula unit, relative energy 101 meV/atom
   Na: 5 to 7 O at 2.17–2.96 Å
   B: 3 O at 1.29–1.44 Å
   O: 0 to 2 B at 1.29–1.44 Å, 0 to 2 Na at 2.17–2.96 Å, 0 to 2 O at 1.20–1.48 Å

3) P1, 339.7 Å³ per formula unit, relative energy 23 meV/atom
   Na: 6 to 7 O at 2.13–3.05 Å
   B: 3 O at 1.29–1.43 Å
   O: 0 to 2 B at 1.29–1.43 Å, 0 to 3 Na at 2.13–3.05 Å, 0 to 2 O at 1.21–1.45 Å

4) Cc, 362.3 Å³ per formula unit, relative energy 0 meV/atom
   Na: 5 O at 2.15–2.92 Å
   B: 3 O at 1.29–1.48 Å, 0 to 1 B at 1.97 Å
   O: 0 to 2 B at 1.29–1.48 Å, 0 to 2 Na at 2.15–2.92 Å, 0 to 1 O at 1.20 Å

Crystal structures of Na2B8O13 (±15 kJ/mol)

a) P2_1, 235.6 Å³ per formula unit, energy above the lowest 8.3 kJ/mol; a = 10.401 Å, b = 7.962 Å, c = 11.567 Å, β = 100.3 °
   Na: 6 to 7 O at 2.22–2.95 Å
   B: 3 to 4 O at 1.34–1.49 Å
   O: 2 B at 1.34–1.49 Å, 0 to 2 Na at 2.22–2.95 Å
b) P2_1/c, 236.1 Å³ per formula unit, energy above the lowest 0.0 kJ/mol; a = 8.318 Å, b = 17.694 Å, c = 6.477 Å, β = 97.8 °
   Na: 8 O at 2.26–2.83 Å
   B: 3 to 4 O at 1.33–1.50 Å
   O: 2 B at 1.33–1.50 Å, 1 to 2 Na at 2.26–2.83 Å